# Crystal structures (computed, machine-learned potential, ±0.05 eV per atom)

### Nb2MoB2
Space group P4/mbm (No. 127), 10 atoms in the conventional cell
Cell: a = 6.087 Å, c = 3.267 Å
Nb ×4 at 0.6785 0.1785 0.5000; neighbours 6 B at 2.43–2.45 Å, 4 Mo at 2.77 Å, 7 Nb at 3.07–3.27 Å
B ×4 at 0.1092 0.6092 0.0000; neighbours 1 B at 1.88 Å, 6 Nb at 2.43–2.45 Å, 2 Mo at 2.47 Å
Mo ×2 at 0.0000 0.0000 0.0000; neighbours 4 B at 2.47 Å, 8 Nb at 2.77 Å, 2 Mo at 3.27 Å
Volume 60.5 Å³ per formula unit, formation energy -3.55 eV per formula unit

---

### Pb6MoB2O12
Space group Cmcm (No. 63), 84 atoms in the conventional cell
Cell: a = 18.333 Å, b = 6.288 Å, c = 11.662 Å
B ×8 at 0.7536 0.0000 0.0000; neighbours 3 O at 1.37–1.39 Å
Mo ×4 at 0.0000 0.7690 0.2500; neighbours 4 O at 1.76–1.78 Å
Pb ×8 at 0.7073 0.3014 0.2500; neighbours 7 O at 2.33–2.89 Å
Pb ×16 at 0.8950 0.2617 0.0922; neighbours 5 O at 2.17–2.86 Å
O ×16 at 0.7833 0.4399 0.0972; neighbours 1 B at 1.37 Å, 3 Pb at 2.34–2.89 Å
O ×8 at 0.8296 0.0000 0.0000; neighbours 1 B at 1.39 Å, 2 Pb at 2.30 Å
O ×8 at 0.8519 0.1292 0.2500; neighbours 4 Pb at 2.17–2.86 Å
O ×8 at 0.9223 0.5987 0.2500; neighbours 1 Mo at 1.78 Å, 3 Pb at 2.70–2.85 Å
O ×8 at 0.5000 0.4308 0.1264; neighbours 1 Mo at 1.76 Å, 2 Pb at 2.86 Å
Volume 336.1 Å³ per formula unit, formation energy -36.36 eV per formula unit

---

### MoRu2B4
Space group Immm (No. 71), 14 atoms in the conventional cell
Cell: a = 2.999 Å, b = 3.288 Å, c = 13.062 Å
B ×4 at 0.5000 0.5000 0.3529; neighbours 2 B at 1.81 Å, 5 Ru at 2.25–2.27 Å, 2 Mo at 2.53 Å
B ×4 at 0.0000 0.5000 0.4301; neighbours 3 B at 1.81–1.83 Å, 2 Ru at 2.19 Å, 4 Mo at 2.41 Å
Mo ×2 at 0.5000 0.0000 0.5000; neighbours 12 B at 2.41–2.53 Å, 4 Ru at 2.80 Å, 4 Mo at 3.00–3.29 Å
Ru ×4 at 0.5000 0.5000 0.1808; neighbours 7 B at 2.19–2.27 Å, 2 Mo at 2.80 Å, 8 Ru at 2.87–3.29 Å
Volume 64.4 Å³ per formula unit, formation energy -1.92 eV per formula unit

---

### Mo5B2Si
Space group I4/mcm (No. 140), 32 atoms in the conventional cell
Cell: a = 6.007 Å, c = 11.075 Å
Si ×4 at 0.5000 0.5000 0.2500; neighbours 10 Mo at 2.56–2.77 Å
B ×8 at 0.3784 0.8784 0.5000; neighbours 8 Mo at 2.33–2.39 Å
Mo ×4 at 0.0000 0.0000 0.0000; neighbours 4 B at 2.39 Å, 8 Mo at 2.73 Å, 2 Si at 2.77 Å
Mo ×16 at 0.8355 0.6645 0.1396; neighbours 3 B at 2.33–2.39 Å, 2 Si at 2.56 Å, 11 Mo at 2.73–3.17 Å
Volume 99.9 Å³ per formula unit, formation energy -3.26 eV per formula unit

---

### TaMoB2
Space group Amm2 (No. 38), 8 atoms in the conventional cell
Cell: a = 3.108 Å, b = 3.223 Å, c = 8.529 Å
Ta ×2 at 0.5000 0.5000 0.6461; neighbours 7 B at 2.36–2.50 Å, 6 Mo at 2.86–2.93 Å, 4 Ta at 3.11–3.22 Å
B ×2 at 0.0000 0.0000 0.5599; neighbours 2 B at 1.86 Å, 4 Ta at 2.36 Å, 3 Mo at 2.38–2.51 Å
B ×2 at 0.5000 0.5000 0.9392; neighbours 2 B at 1.86 Å, 4 Mo at 2.35 Å, 3 Ta at 2.39–2.50 Å
Mo ×2 at 0.0000 0.0000 0.8548; neighbours 7 B at 2.35–2.51 Å, 6 Ta at 2.86–2.93 Å, 4 Mo at 3.11–3.22 Å
Volume 42.7 Å³ per formula unit, formation energy -2.80 eV per formula unit

---

### TaMo2B2
Space group P4/mbm (No. 127), 10 atoms in the conventional cell
Cell: a = 6.077 Å, c = 3.166 Å
Ta ×2 at 0.0000 0.0000 0.0000; neighbours 4 B at 2.46 Å, 8 Mo at 2.75 Å, 2 Ta at 3.17 Å
B ×4 at 0.6109 0.1109 0.0000; neighbours 1 B at 1.91 Å, 6 Mo at 2.38–2.43 Å, 2 Ta at 2.46 Å
Mo ×4 at 0.1741 0.6741 0.5000; neighbours 6 B at 2.38–2.43 Å, 4 Ta at 2.75 Å, 7 Mo at 2.99–3.18 Å
Volume 58.5 Å³ per formula unit, formation energy -2.41 eV per formula unit

---

### TbMo3B7
Space group Pnma (No. 62), 44 atoms in the conventional cell
Cell: a = 10.997 Å, b = 3.092 Å, c = 12.846 Å
Tb ×4 at 0.4493 0.7500 0.6917; neighbours 13 B at 2.67–3.32 Å, 2 Tb at 3.09 Å, 8 Mo at 3.24–3.69 Å
B ×4 at 0.2503 0.7500 0.8268; neighbours 2 B at 1.80 Å, 5 Mo at 2.31–2.37 Å, 2 Tb at 2.79–3.32 Å
B ×4 at 0.0684 0.7500 0.6146; neighbours 3 B at 1.79–1.84 Å, 5 Mo at 2.30–2.45 Å, 1 Tb at 2.81 Å
B ×4 at 0.0101 0.7500 0.3635; neighbours 3 B at 1.75–1.79 Å, 4 Mo at 2.30–2.53 Å, 2 Tb at 2.73 Å
B ×4 at 0.2311 0.7500 0.5822; neighbours 3 B at 1.81–1.84 Å, 5 Mo at 2.22–2.43 Å, 1 Tb at 2.78 Å
B ×4 at 0.0368 0.7500 0.0190; neighbours 3 B at 1.74–1.81 Å, 3 Mo at 2.25–2.32 Å, 3 Tb at 2.71–2.87 Å
B ×4 at 0.1848 0.7500 0.0676; neighbours 3 B at 1.74–1.81 Å, 4 Mo at 2.25–2.49 Å, 2 Tb at 2.67 Å
B ×4 at 0.1655 0.7500 0.3330; neighbours 3 B at 1.75–1.80 Å, 4 Mo at 2.32–2.43 Å, 2 Tb at 2.70 Å
Mo ×4 at 0.8822 0.7500 0.5270; neighbours 12 B at 2.34–2.53 Å, 7 Mo at 2.92–3.10 Å, 1 Tb at 3.69 Å
Mo ×4 at 0.3388 0.7500 0.4360; neighbours 9 B at 2.22–2.32 Å, 5 Mo at 2.92–3.09 Å, 3 Tb at 3.24–3.50 Å
Mo ×4 at 0.3155 0.7500 0.2023; neighbours 9 B at 2.24–2.35 Å, 4 Mo at 3.01–3.09 Å, 4 Tb at 3.30 Å
Volume 109.2 Å³ per formula unit, formation energy -6.10 eV per formula unit

---

### Ti3Mo3B4
Space group Amm2 (No. 38), 20 atoms in the conventional cell
Cell: a = 3.153 Å, b = 8.411 Å, c = 8.473 Å
Ti ×4 at 0.5000 0.2502 0.2492; neighbours 4 B at 2.41–2.44 Å, 6 Mo at 2.70 Å, 4 Ti at 2.70–3.15 Å
Ti ×2 at 0.0000 0.5000 0.3249; neighbours 6 B at 2.35–2.42 Å, 6 Ti at 2.70–3.15 Å, 5 Mo at 2.99–3.14 Å
B ×2 at 0.5000 0.5000 0.8907; neighbours 1 B at 1.85 Å, 6 Mo at 2.35–2.39 Å, 2 Ti at 2.42 Å
B ×2 at 0.5000 0.5000 0.1088; neighbours 1 B at 1.85 Å, 4 Mo at 2.36 Å, 4 Ti at 2.41 Å
B ×4 at 0.5000 0.1085 0.0003; neighbours 1 B at 1.83 Å, 4 Ti at 2.35–2.44 Å, 4 Mo at 2.37–2.40 Å
Mo ×2 at 0.0000 0.5000 0.6784; neighbours 6 B at 2.37–2.39 Å, 5 Ti at 2.70–2.99 Å, 6 Mo at 3.10–3.15 Å
Mo ×4 at 0.0000 0.6767 0.9992; neighbours 6 B at 2.35–2.40 Å, 6 Ti at 2.71–3.14 Å, 5 Mo at 2.97–3.15 Å
Volume 112.3 Å³ per formula unit, formation energy -6.61 eV per formula unit